## Relaxed crystal structures (computed, machine-learned potential, ±0.05 eV/atom)

### MgGdB5O10
Space group P2_1/c (No. 14), 68 atoms in the conventional cell
Cell: a = 8.575 Å, b = 7.554 Å, c = 12.315 Å, β = 130.83 °
Gd ×4 at 0.0517 0.6874 0.2366; neighbours 10 O at 2.29–2.91 Å
Mg ×4 at 0.4771 0.0902 0.8738; neighbours 6 O at 2.05–2.31 Å
B ×4 at 0.1546 0.0971 0.9997; neighbours 3 O at 1.34–1.39 Å
B ×4 at 0.3470 0.4215 0.7625; neighbours 4 O at 1.46–1.48 Å
B ×4 at 0.4799 0.6891 0.9128; neighbours 3 O at 1.36 Å
B ×4 at 0.0908 0.1721 0.6076; neighbours 4 O at 1.46–1.48 Å
B ×4 at 0.2743 0.5315 0.0529; neighbours 4 O at 1.45–1.50 Å
O ×4 at 0.6841 0.4138 0.1924; neighbours 2 B at 1.37–1.46 Å, 1 Gd at 2.50 Å
O ×4 at 0.4473 0.8480 0.6294; neighbours 2 B at 1.45 Å, 1 Mg at 2.06 Å
O ×4 at 0.3170 0.4652 0.6324; neighbours 2 B at 1.36–1.48 Å, 1 Mg at 2.05 Å
O ×4 at 0.9114 0.1048 0.5858; neighbours 2 B at 1.47–1.48 Å, 2 Gd at 2.54–2.62 Å
O ×4 at 0.8828 0.5449 0.6196; neighbours 1 B at 1.34 Å, 2 Gd at 2.29–2.35 Å
O ×4 at 0.9746 0.7744 0.0163; neighbours 2 B at 1.39–1.46 Å, 1 Gd at 2.43 Å
O ×4 at 0.2334 0.0255 0.6474; neighbours 2 B at 1.48 Å, 1 Mg at 2.18 Å, 1 Gd at 2.91 Å
O ×4 at 0.3231 0.3711 0.0084; neighbours 2 B at 1.36–1.50 Å, 1 Gd at 2.64 Å
O ×4 at 0.7967 0.7854 0.7639; neighbours 2 B at 1.47 Å, 1 Mg at 2.31 Å, 1 Gd at 2.43 Å
O ×4 at 0.5744 0.1489 0.0728; neighbours 1 B at 1.36 Å, 2 Mg at 2.06 Å, 1 Gd at 2.46 Å
Volume 150.9 Å³ per formula unit, formation energy -3.035 eV/atom

---

### Cr3SnN
Space group Pm-3m (No. 221), 5 atoms in the conventional cell
Cell: a = 3.963 Å
Cr ×3 at 0.0000 0.5000 0.0000; neighbours 2 N at 1.98 Å, 4 Sn at 2.80 Å, 8 Cr at 2.80 Å
Sn ×1 at 0.5000 0.5000 0.5000; neighbours 12 Cr at 2.80 Å
N ×1 at 0.0000 0.0000 0.0000; neighbours 6 Cr at 1.98 Å
Volume 62.2 Å³ per formula unit, formation energy -0.205 eV/atom

---

### MgSb
Space group C2 (No. 5), 4 atoms in the conventional cell
Cell: a = 3.233 Å, b = 8.034 Å, c = 3.821 Å, β = 91.81 °
Mg ×2 at 0.0000 0.9759 0.5000; neighbours 6 Sb at 2.98–3.07 Å, 2 Mg at 3.23 Å
Sb ×2 at 0.0000 0.6909 0.0000; neighbours 6 Mg at 2.98–3.07 Å, 2 Sb at 3.23 Å
Volume 49.6 Å³ per formula unit, formation energy -0.225 eV/atom

---

### BaZnAsF
Space group P4/nmm (No. 129), 8 atoms in the conventional cell, origin choice 2
Cell: a = 4.217 Å, c = 9.480 Å
Ba ×2 at 0.7500 0.7500 0.8366; neighbours 4 F at 2.62 Å, 4 As at 3.43 Å, 4 Zn at 3.82 Å
Zn ×2 at 0.2500 0.7500 0.5000; neighbours 4 As at 2.58 Å, 4 Zn at 2.98 Å, 4 Ba at 3.82 Å
As ×2 at 0.7500 0.7500 0.3427; neighbours 4 Zn at 2.58 Å, 4 Ba at 3.43 Å
F ×2 at 0.2500 0.7500 0.0000; neighbours 4 Ba at 2.62 Å
Volume 84.3 Å³ per formula unit, formation energy -2.122 eV/atom

---

### Ca5Ni9As7
Space group P-6 (No. 174), 21 atoms in the conventional cell
Cell: a = 10.141 Å, c = 3.930 Å
Ca ×3 at 0.5403 0.0956 0.5000; neighbours 5 As at 2.84–2.93 Å, 7 Ni at 2.97–3.24 Å, 5 Ca at 3.62–3.93 Å
Ca ×1 at 0.0000 0.0000 0.0000; neighbours 6 As at 2.98 Å, 12 Ni at 3.03–3.26 Å, 2 Ca at 3.93 Å
Ca ×1 at 0.3333 0.6667 0.5000; neighbours 6 As at 3.09 Å, 9 Ni at 3.52–3.70 Å, 5 Ca at 3.77–3.93 Å
Ni ×3 at 0.2594 0.9325 0.0000; neighbours 3 As at 2.30–2.40 Å, 3 Ni at 2.52–2.63 Å, 5 Ca at 3.03–3.70 Å
Ni ×3 at 0.3695 0.2166 0.0000; neighbours 4 As at 2.39–2.63 Å, 3 Ni at 2.52–2.80 Å, 5 Ca at 2.97–3.26 Å
Ni ×3 at 0.2083 0.2747 0.5000; neighbours 4 As at 2.38–2.42 Å, 4 Ni at 2.63–2.80 Å, 4 Ca at 3.05–3.52 Å
As ×3 at 0.2445 0.0598 0.5000; neighbours 6 Ni at 2.38–2.45 Å, 3 Ca at 2.84–2.98 Å
As ×1 at 0.6667 0.3333 0.0000; neighbours 3 Ni at 2.63 Å, 6 Ca at 2.87 Å
As ×3 at 0.5714 0.8990 0.0000; neighbours 4 Ni at 2.30–2.42 Å, 4 Ca at 2.93–3.09 Å
Volume 350.0 Å³ per formula unit, formation energy -0.718 eV/atom

---

### LiZnLuFeO4
Space group Cm (No. 8), 16 atoms in the conventional cell
Cell: a = 5.717 Å, b = 3.282 Å, c = 10.735 Å, β = 102.39 °
Li ×2 at 0.3212 0.5000 0.4795; neighbours 4 O at 1.83–2.42 Å
Lu ×2 at 0.5355 0.5000 0.9954; neighbours 6 O at 2.16–2.25 Å
Zn ×2 at 0.5848 0.0000 0.7041; neighbours 4 O at 1.97–2.02 Å
Fe ×2 at 0.4278 0.0000 0.2887; neighbours 4 O at 1.92–2.16 Å
O ×2 at 0.6543 0.5000 0.3729; neighbours 3 Fe at 1.97–2.16 Å, 3 Li at 2.11–2.42 Å
O ×2 at 0.3974 0.5000 0.6540; neighbours 1 Li at 1.83 Å, 3 Zn at 1.97 Å
O ×2 at 0.6634 0.0000 0.8971; neighbours 1 Zn at 2.02 Å, 3 Lu at 2.16 Å
O ×2 at 0.4158 0.0000 0.1083; neighbours 1 Fe at 1.92 Å, 3 Lu at 2.23–2.25 Å
Volume 98.3 Å³ per formula unit, formation energy -2.374 eV/atom

---

### AgMnO3
Space group P-1 (No. 2), 10 atoms in the conventional cell
Cell: a = 4.928 Å, b = 5.047 Å, c = 5.512 Å, α = 67.98 °, β = 87.60 °, γ = 61.60 °
Mn ×2 at 0.3404 0.3185 0.0183; neighbours 6 O at 1.86–1.94 Å
Ag ×2 at 0.1490 0.7223 0.4401; neighbours 6 O at 2.08–2.71 Å
O ×2 at 0.0399 0.5075 0.2180; neighbours 2 Mn at 1.90–1.94 Å, 2 Ag at 2.14–2.24 Å
O ×2 at 0.5744 0.1148 0.7954; neighbours 2 Mn at 1.87–1.90 Å, 2 Ag at 2.08–2.71 Å
O ×2 at 0.3210 0.7261 0.7994; neighbours 2 Mn at 1.86–1.91 Å, 2 Ag at 2.20–2.49 Å
Volume 55.1 Å³ per formula unit, formation energy -1.082 eV/atom

---

### Cs2LiCrF6
Space group P-3m1 (No. 164), 10 atoms in the conventional cell
Cell: a = 6.163 Å, c = 5.033 Å
Cs ×2 at 0.3333 0.6667 0.7253; neighbours 12 F at 3.10–3.28 Å
Li ×1 at 0.0000 0.0000 0.5000; neighbours 6 F at 2.01 Å
Cr ×1 at 0.0000 0.0000 0.0000; neighbours 6 F at 1.90 Å
F ×6 at 0.8597 0.1403 0.7665; neighbours 1 Cr at 1.90 Å, 1 Li at 2.01 Å, 4 Cs at 3.10–3.28 Å
Volume 165.6 Å³ per formula unit, formation energy -3.125 eV/atom